Crystal structures (calculated, machine-learned potential, ±0.05 eV/atom)

### SrPdP2O7
Space group Imma (No. 74), 44 atoms in the conventional cell
Cell: a = 5.924 Å, b = 13.322 Å, c = 7.411 Å
Sr ×4; neighbours 10 O at 2.45–3.38 Å
P ×8; neighbours 4 O at 1.48–1.61 Å
Pd ×4; neighbours 4 O at 2.01 Å
O ×8; neighbours 1 P at 1.48 Å, 3 Sr at 2.45–3.38 Å
O ×4; neighbours 2 P at 1.61 Å
O ×16; neighbours 1 P at 1.54 Å, 1 Pd at 2.01 Å, 1 Sr at 2.58 Å
Volume 146.2 Å³ per formula unit, formation energy -2.474 eV/atom

---

### SmFeSi2
Space group P2_1/m (No. 11), 8 atoms in the conventional cell
Cell: a = 4.308 Å, b = 3.974 Å, c = 8.029 Å, β = 103.68 °
Sm ×2; neighbours 10 Si at 2.92–3.47 Å, 5 Fe at 3.08–3.47 Å, 6 Sm at 3.77–4.31 Å
Fe ×2; neighbours 5 Si at 2.26–2.35 Å, 2 Fe at 2.97 Å, 5 Sm at 3.08–3.47 Å
Si ×2; neighbours 1 Fe at 2.31 Å, 2 Si at 2.49 Å, 6 Sm at 3.03–3.23 Å
Si ×2; neighbours 4 Fe at 2.26–2.35 Å, 2 Si at 2.49 Å, 4 Sm at 2.92–3.47 Å
Volume 66.8 Å³ per formula unit, formation energy -0.689 eV/atom


Crystal structures (±0.05 eV per atom)

### Pd6B
Space group Fddd (No. 70), 56 atoms in the conventional cell, origin choice 2
Cell: a = 5.647 Å, b = 7.935 Å, c = 16.991 Å
B ×8 at 0.8750 0.3750 0.8750; neighbours 6 Pd at 2.05 Å
Pd ×32 at 0.6305 0.8755 0.9608; neighbours 1 B at 2.05 Å, 12 Pd at 2.75–2.91 Å
Pd ×16 at 0.8750 0.6329 0.8750; neighbours 1 B at 2.05 Å, 12 Pd at 2.78–2.90 Å
Volume 95.2 Å³ per formula unit, formation energy -1.30 eV per formula unit

### CuYSO7
Space group Pnma (No. 62), 40 atoms in the conventional cell
Cell: a = 14.566 Å, b = 6.029 Å, c = 6.142 Å
Y ×4 at 0.9045 0.7500 0.4558; neighbours 8 O at 2.20–2.50 Å
Cu ×4 at 0.0000 0.5000 0.0000; neighbours 4 O at 1.80 Å
S ×4 at 0.6921 0.7500 0.7307; neighbours 4 O at 1.46–1.47 Å
O ×4 at 0.6392 0.7500 0.5289; neighbours 1 S at 1.46 Å
O ×4 at 0.7915 0.7500 0.6952; neighbours 1 S at 1.46 Å, 1 Y at 2.21 Å
O ×8 at 0.8302 0.4476 0.3619; neighbours 1 S at 1.47 Å, 1 Y at 2.20 Å
O ×8 at 0.9844 0.5184 0.7093; neighbours 1 Cu at 1.80 Å, 2 Y at 2.39–2.50 Å
O ×4 at 0.9369 0.7500 0.0642; neighbours 2 Cu at 1.81 Å, 1 Y at 2.45 Å
Volume 134.8 Å³ per formula unit, formation energy -15.39 eV per formula unit